## M2Bi, M = La, Ce, Pr, Nd and Sm, space group I4/mmm (No. 139) (computed, from a machine-learned potential, ±0.05 eV per atom)

compound	a (Å)	c (Å)	volume per formula unit (Å³)	shortest distance from M (Å)	formation energy from the elements (eV per formula unit)
La2Bi	4.656	18.340	99.4	3.29	-2.70
Ce2Bi	4.566	18.099	94.3	3.23	-2.63
Pr2Bi	4.541	17.946	92.5	3.21	-2.67
Nd2Bi	4.525	17.781	91.0	3.20	-2.65
Sm2Bi	4.564	17.517	91.2	3.23	-2.63

---

## R5Bi3, R = Tb, Dy, Ho, Er, Tm and Lu, space group Pnma (No. 62) (±0.05 eV/atom)

| compound | a (Å) | b (Å) | c (Å) | R–Bi distance (Å) | energy of formation (eV/atom) |
| --- | --- | --- | --- | --- | --- |
| Tb5Bi3 | 8.124 | 9.470 | 11.917 | 3.07 | -0.897 |
| Dy5Bi3 | 8.105 | 9.421 | 11.858 | 3.06 | -0.875 |
| Ho5Bi3 | 8.081 | 9.378 | 11.809 | 3.05 | -0.852 |
| Er5Bi3 | 8.063 | 9.344 | 11.763 | 3.05 | -0.828 |
| Tm5Bi3 | 8.052 | 9.331 | 11.735 | 3.05 | -0.803 |
| Lu5Bi3 | 7.966 | 9.234 | 11.587 | 3.02 | -0.748 |

---

## Crystal structures (±0.05 eV per atom)

TlBiSe2
Space group P4/mmm (No. 123), 4 atoms in the conventional cell
Cell: a = 4.268 Å, c = 6.007 Å
Tl ×1 at 0.0000 0.0000 0.0000
Bi ×1 at 0.5000 0.5000 0.5000
Se ×1 at 0.0000 0.0000 0.5000
Se ×1 at 0.5000 0.5000 0.0000
Volume 109.4 Å³ per formula unit, formation energy -1.05 eV per formula unit
Same arrangement of atoms: TaVN2, AgErSe2, CaGdS2, NaLiCl2

SmBi
Space group Fm-3m (No. 225), 8 atoms in the conventional cell
Cell: a = 6.341 Å
Sm ×4 at 0.0000 0.5000 0.0000
Bi ×4 at 0.5000 0.0000 0.5000
Volume 63.7 Å³ per formula unit, formation energy -2.37 eV per formula unit
Same arrangement of atoms: MoP, LuSb, KC, CeSb

Sm2Bi
Space group I4/mmm (No. 139), 12 atoms in the conventional cell
Cell: a = 4.564 Å, c = 17.517 Å
Sm ×4 at 0.0000 0.0000 0.3230
Sm ×4 at 0.5000 0.0000 0.5000
Bi ×4 at 0.0000 0.0000 0.1377
Volume 91.2 Å³ per formula unit, formation energy -2.63 eV per formula unit
Same arrangement of atoms: Nd2Bi, La2Bi, Ba2As, Pr2Sb

SmBi
Space group P4/mmm (No. 123), 2 atoms in the conventional cell
Cell: a = 4.103 Å, c = 3.481 Å
Sm ×1 at 0.0000 0.0000 0.0000
Bi ×1 at 0.5000 0.5000 0.5000
Volume 58.6 Å³ per formula unit, formation energy -1.97 eV per formula unit
Same arrangement of atoms: PuSb

SmBi2Te4
Space group I-42d (No. 122), 28 atoms in the conventional cell
Cell: a = 9.725 Å, c = 9.301 Å
Sm ×4 at 0.0000 0.5000 0.2500
Bi ×8 at 0.1612 0.2500 0.6250
Te ×16 at 0.4361 0.1863 0.4455
Volume 219.9 Å³ per formula unit, formation energy -4.11 eV per formula unit

SmBiTe3
Space group R3m (No. 160), 15 atoms in the conventional cell
Cell: a = 4.382 Å, c = 30.820 Å
Sm ×3 at 0.0000 0.0000 0.3991
Bi ×3 at 0.0000 0.0000 0.5989
Te ×3 at 0.6667 0.3333 0.3369
Te ×3 at 0.6667 0.3333 0.5446
Te ×3 at 0.3333 0.6667 0.4537
Volume 170.9 Å³ per formula unit, formation energy -4.36 eV per formula unit
Same arrangement of atoms: LuBiTe3, SmSbTe3, TbBiTe3, HoBiTe3

Sn3Bi
Space group Pm-3m (No. 221), 4 atoms in the conventional cell
Cell: a = 4.801 Å
Sn ×3 at 0.0000 0.5000 0.5000
Bi ×1 at 0.0000 0.0000 0.0000
Volume 110.7 Å³ per formula unit, formation energy 0.41 eV per formula unit
Same arrangement of atoms: PmNd3, Ca3Mg, Tm3Np, Lu3Cd

Sn3Bi
Space group Fm-3m (No. 225), 16 atoms in the conventional cell
Cell: a = 7.579 Å
Sn ×4 at 0.5000 0.5000 0.0000
Sn ×8 at 0.2500 0.2500 0.2500
Bi ×4 at 0.5000 0.0000 0.0000
Volume 108.8 Å³ per formula unit, formation energy 0.42 eV per formula unit
Same arrangement of atoms: ZnTl3, Sn3Se

---

## Crystal structures (±1.2 kcal/mol per atom)

### Sr2GaBiO6
Space group Fm-3m (No. 225), 40 atoms in the conventional cell
Cell: a = 7.999 Å
Sr ×8 at 0.7500 0.2500 0.2500
Ga ×4 at 0.5000 0.5000 0.0000
Bi ×4 at 0.0000 0.5000 0.0000
O ×24 at 0.7553 0.0000 0.0000
Volume 128.0 Å³ per formula unit, formation energy -514 kcal/mol

### GaBiS
Space group P1 (No. 1), 12 atoms in the conventional cell
Cell: a = 6.710 Å, b = 6.876 Å, c = 8.201 Å, α = 104.05 °, β = 105.05 °, γ = 106.80 °
Ga ×1 at 0.2392 0.8691 0.6786
Ga ×1 at 0.7678 0.1148 0.5737
Ga ×1 at 0.3146 0.5867 0.9769
Ga ×1 at 0.8633 0.6353 0.9737
Bi ×1 at 0.2576 0.9700 0.0331
Bi ×1 at 0.6867 0.5435 0.2359
Bi ×1 at 0.3220 0.5238 0.5007
Bi ×1 at 0.8615 0.1872 0.2846
S ×1 at 0.8586 0.8041 0.5726
S ×1 at 0.3894 0.0028 0.4852
S ×1 at 0.9571 0.3220 0.8837
S ×1 at 0.4822 0.4407 0.8012
Volume 82.1 Å³ per formula unit, formation energy -15 kcal/mol

### GaBiSe
Space group Cm (No. 8), 24 atoms in the conventional cell
Cell: a = 13.718 Å, b = 6.865 Å, c = 9.477 Å, β = 123.12 °
Ga ×4 at 0.6626 0.7464 0.4514
Ga ×4 at 0.3019 0.2472 0.0357
Bi ×2 at 0.6298 0.5000 0.7998
Bi ×2 at 0.3844 0.5000 0.3019
Bi ×2 at 0.5119 0.0000 0.4688
Bi ×2 at 0.1208 0.0000 0.1887
Se ×2 at 0.7737 0.5000 0.6777
Se ×2 at 0.3099 0.5000 0.5141
Se ×2 at 0.4604 0.0000 0.1453
Se ×2 at 0.8796 0.0000 0.9295
Volume 93.4 Å³ per formula unit, formation energy -10 kcal/mol

### GdBi3
Space group P6_3/mmc (No. 194), 8 atoms in the conventional cell
Cell: a = 6.751 Å, c = 5.950 Å
Gd ×2 at 0.6667 0.3333 0.2500
Bi ×6 at 0.3468 0.1734 0.7500
Volume 117.4 Å³ per formula unit, formation energy -43 kcal/mol

### GdBi2IO4
Space group P4/mmm (No. 123), 8 atoms in the conventional cell
Cell: a = 3.908 Å, c = 9.512 Å
Gd ×1 at 0.5000 0.5000 0.0000
Bi ×2 at 0.0000 0.0000 0.7394
I ×1 at 0.5000 0.5000 0.5000
O ×4 at 0.0000 0.5000 0.1466
Volume 145.3 Å³ per formula unit, formation energy -375 kcal/mol

### Li3GdBi2
Space group P-3m1 (No. 164), 6 atoms in the conventional cell
Cell: a = 4.593 Å, c = 7.261 Å
Li ×1 at 0.0000 0.0000 0.5000
Li ×2 at 0.6667 0.3333 0.6500
Gd ×1 at 0.0000 0.0000 0.0000
Bi ×2 at 0.6667 0.3333 0.2498
Volume 132.7 Å³ per formula unit, formation energy -113 kcal/mol

---

## XBi3, X = Ce, Pr, Pm, Sm, Gd, Tb, Ho and Tm, space group I4/mmm (No. 139)

- CeBi3: a 4.654 Å, c 11.017 Å, volume per formula unit 119.3 Å³, energy of formation -57 kcal/mol
- PrBi3: a 4.641 Å, c 11.007 Å, volume per formula unit 118.5 Å³, energy of formation -56 kcal/mol
- PmBi3: a 4.615 Å, c 11.014 Å, volume per formula unit 117.3 Å³, energy of formation -52 kcal/mol
- SmBi3: a 4.623 Å, c 11.006 Å, volume per formula unit 117.6 Å³, energy of formation -52 kcal/mol
- GdBi3: a 4.597 Å, c 10.995 Å, volume per formula unit 116.2 Å³, energy of formation -45 kcal/mol
- TbBi3: a 4.584 Å, c 10.966 Å, volume per formula unit 115.2 Å³, energy of formation -44 kcal/mol
- HoBi3: a 4.569 Å, c 11.002 Å, volume per formula unit 114.8 Å³, energy of formation -41 kcal/mol
- TmBi3: a 4.566 Å, c 11.012 Å, volume per formula unit 114.8 Å³, energy of formation -36 kcal/mol

---

## Polymorphs of Al2Fe3Bi3O12 (±13 kJ/mol)

a) P1, 225.4 Å³ per formula unit, relative energy 0.0 kJ/mol; a = 5.254 Å, b = 5.476 Å, c = 9.366 Å, α = 73.6 °, β = 87.9 °, γ = 61.4 °
   Al: 5 to 6 O at 1.83–2.12 Å
   Fe: 5 to 6 O at 1.93–2.29 Å
   Bi: 6 to 7 O at 2.19–2.68 Å
   O: 0 to 2 Fe at 1.93–2.29 Å, 1 to 2 Bi at 2.19–2.68 Å, 0 to 2 Al at 1.83–2.12 Å
b) P1, 225.4 Å³ per formula unit, relative energy 6.5 kJ/mol; a = 5.283 Å, b = 5.475 Å, c = 9.340 Å, α = 73.3 °, β = 75.2 °, γ = 61.6 °
   Al: 6 O at 1.86–2.04 Å
   Fe: 6 O at 1.91–2.34 Å
   Bi: 6 to 7 O at 2.15–2.86 Å
   O: 1 to 2 Fe at 1.91–2.34 Å, 0 to 2 Al at 1.86–2.04 Å, 1 to 3 Bi at 2.15–2.86 Å

---

## Polymorphs of Al2Bi3O9 (±2 kcal/mol)

a) Cm, 173.1 Å³ per formula unit, energy above the lowest 45.2 kcal/mol; a = 5.604 Å, b = 4.621 Å, c = 13.370 Å, β = 90.1 °
   Al: 5 to 6 O at 1.82–2.33 Å
   Bi: 7 O at 2.13–2.79 Å
   O: 0 to 2 Al at 1.82–2.33 Å, 1 to 4 Bi at 2.13–2.79 Å
b) Cc, 174.8 Å³ per formula unit, energy above the lowest 0.0 kcal/mol; a = 9.964 Å, b = 5.134 Å, c = 13.700 Å, β = 93.6 °
   Al: 6 O at 1.85–2.19 Å
   Bi: 6 O at 2.03–2.58 Å
   O: 1 to 2 Al at 1.85–2.19 Å, 2 Bi at 2.03–2.58 Å

---

## Crystal structures (±0.03 eV/atom)

### Cu3AlBi4O12
Space group P1 (No. 1), 20 atoms in the conventional cell
Cell: a = 6.628 Å, b = 6.704 Å, c = 7.099 Å, α = 107.41 °, β = 107.79 °, γ = 108.84 °
Al ×1 at 0.2210 0.1544 0.1708; neighbours 5 O at 1.80–1.94 Å
Cu ×1 at 0.5286 0.4826 0.0920; neighbours 5 O at 1.94–2.30 Å
Cu ×1 at 0.9876 0.4575 0.4470; neighbours 4 O at 1.91–2.02 Å
Cu ×1 at 0.5054 0.9702 0.4269; neighbours 5 O at 1.93–2.14 Å
Bi ×1 at 0.9813 0.4835 0.9591; neighbours 6 O at 2.06–2.20 Å
Bi ×1 at 0.4472 0.9105 0.9154; neighbours 5 O at 2.09–2.92 Å
Bi ×1 at 0.0288 0.0122 0.5430; neighbours 6 O at 2.16–2.48 Å
Bi ×1 at 0.5768 0.5968 0.5756; neighbours 4 O at 2.05–2.68 Å
O ×1 at 0.2118 0.8579 0.1351; neighbours 1 Al at 1.91 Å, 1 Cu at 2.07 Å, 2 Bi at 2.16–2.54 Å
O ×1 at 0.8109 0.1246 0.7066; neighbours 1 Cu at 2.02 Å, 2 Bi at 2.17–2.28 Å
O ×1 at 0.3133 0.8897 0.5753; neighbours 1 Cu at 1.93 Å, 2 Bi at 2.25–2.27 Å
O ×1 at 0.0639 0.2014 0.3325; neighbours 1 Al at 1.80 Å, 1 Cu at 1.96 Å, 1 Bi at 2.25 Å
O ×1 at 0.2558 0.4505 0.1633; neighbours 1 Al at 1.94 Å, 1 Cu at 1.99 Å, 2 Bi at 2.07–2.68 Å
O ×1 at 0.2877 0.1340 0.9339; neighbours 1 Al at 1.84 Å, 1 Cu at 2.05 Å, 2 Bi at 2.09–2.48 Å
O ×1 at 0.1765 0.5292 0.7622; neighbours 1 Cu at 2.02 Å, 2 Bi at 2.20–2.26 Å
O ×1 at 0.6876 0.5411 0.8550; neighbours 2 Bi at 2.06–2.08 Å, 1 Cu at 2.30 Å
O ×1 at 0.5210 0.2726 0.3756; neighbours 1 Al at 1.80 Å, 1 Bi at 2.05 Å, 1 Cu at 2.14 Å
O ×1 at 0.9135 0.7015 0.5954; neighbours 1 Cu at 1.96 Å, 2 Bi at 2.06–2.16 Å
O ×1 at 0.6681 0.8163 0.2800; neighbours 2 Cu at 1.94–2.02 Å, 2 Bi at 2.17–2.92 Å
O ×1 at 0.8132 0.4136 0.1552; neighbours 2 Cu at 1.91–2.04 Å, 1 Bi at 2.10 Å
Volume 255.1 Å³ per formula unit, formation energy -1.098 eV/atom

### Sr2Cu2AlBiO7
Space group Ima2 (No. 46), 52 atoms in the conventional cell
Cell: a = 24.299 Å, b = 5.276 Å, c = 5.237 Å
Sr ×8 at 0.6377 0.5037 0.9779; neighbours 9 O at 2.49–3.21 Å
Al ×4 at 0.0000 0.5000 0.9811; neighbours 4 O at 1.81 Å
Cu ×8 at 0.5573 0.4994 0.4810; neighbours 5 O at 1.94–2.43 Å
Bi ×4 at 0.7500 0.9943 0.9896; neighbours 4 O at 2.14–2.26 Å
O ×4 at 0.7500 0.5990 0.8943; neighbours 2 Bi at 2.14–2.18 Å, 2 Sr at 2.81 Å
O ×8 at 0.5510 0.3220 0.8037; neighbours 1 Al at 1.81 Å, 2 Cu at 1.94 Å, 2 Sr at 2.49–3.21 Å
O ×8 at 0.5508 0.6776 0.1588; neighbours 1 Al at 1.81 Å, 2 Cu at 1.94 Å, 2 Sr at 2.49–3.17 Å
O ×8 at 0.6571 0.9945 0.9849; neighbours 1 Bi at 2.26 Å, 1 Cu at 2.43 Å, 4 Sr at 2.62–2.73 Å
Volume 167.9 Å³ per formula unit, formation energy -2.076 eV/atom

### SrEuAlBiO6
Space group F-43m (No. 216), 40 atoms in the conventional cell
Cell: a = 7.902 Å
Sr ×4 at 0.7500 0.7500 0.7500; neighbours 12 O at 2.79 Å
Eu ×4 at 0.2500 0.7500 0.7500; neighbours 12 O at 2.79 Å
Al ×4 at 0.5000 0.5000 0.5000; neighbours 6 O at 1.90 Å
Bi ×4 at 0.0000 0.5000 0.5000; neighbours 6 O at 2.05 Å
O ×24 at 0.7406 0.0000 0.0000; neighbours 1 Al at 1.90 Å, 1 Bi at 2.05 Å, 2 Sr at 2.79 Å, 2 Eu at 2.79 Å
Volume 123.3 Å³ per formula unit, formation energy -2.538 eV/atom
Same arrangement of atoms: SrPrYMnO6, SrSmZrTiO6, NaEuZrSbO6, BaNdHfZrO6